# Relaxed crystal structure (computed, ±3 kJ/mol per atom)

### Li3GaSiO5
Space group Pna2_1 (No. 33), 40 atoms in the conventional cell
Cell: a = 5.360 Å, b = 15.502 Å, c = 4.825 Å
Li ×4 at 0.3329 0.9071 0.5008
Li ×4 at 0.8355 0.0055 0.5038
Li ×4 at 0.8221 0.1951 0.5001
Ga ×4 at 0.8318 0.8010 0.4991
Si ×4 at 0.6663 0.9025 0.0039
O ×4 at 0.1598 0.7964 0.5960
O ×4 at 0.8178 0.3950 0.1606
O ×4 at 0.3161 0.5140 0.1043
O ×4 at 0.8809 0.6016 0.1020
O ×4 at 0.3133 0.6867 0.1163
Volume 100.2 Å³ per formula unit, formation energy -2582 kJ/mol

# Relaxed crystal structure (±0.03 eV per atom)

### LiGa4W2O12
Space group Amm2 (No. 38), 38 atoms in the conventional cell
Cell: a = 9.170 Å, b = 6.423 Å, c = 6.503 Å
Li ×2; neighbours 4 O at 1.72–1.79 Å
Ga ×4; neighbours 6 O at 1.92–2.06 Å
Ga ×4; neighbours 6 O at 1.89–2.11 Å
W ×2; neighbours 6 O at 1.90–2.14 Å
W ×2; neighbours 6 O at 1.89–1.98 Å
O ×4; neighbours 1 Li at 1.72 Å, 2 Ga at 1.92–2.08 Å, 1 W at 2.14 Å
O ×2; neighbours 2 Ga at 1.94 Å, 1 W at 1.98 Å
O ×4; neighbours 1 Li at 1.79 Å, 1 W at 1.94 Å, 2 Ga at 2.11 Å
O ×8; neighbours 1 W at 1.91 Å, 2 Ga at 1.94 Å
O ×2; neighbours 1 W at 1.89 Å, 2 Ga at 2.05 Å
O ×4; neighbours 2 Ga at 1.89–2.06 Å, 1 W at 1.90 Å
Volume 191.5 Å³ per formula unit, formation energy -38.87 eV per formula unit